Crystal structures (calculated, machine-learned potential, ±5 kJ/mol per atom)

### CrO3
Space group P2_1 (No. 4), 16 atoms in the conventional cell
Cell: a = 4.821 Å, b = 5.155 Å, c = 7.225 Å, β = 90.07 °
Cr ×2 at 0.7526 0.0509 0.7892; neighbours 6 O at 1.62–2.21 Å
Cr ×2 at 0.2832 0.5425 0.7109; neighbours 6 O at 1.62–2.23 Å
O ×2 at 0.1330 0.5109 0.0021; neighbours 2 Cr at 1.62–2.23 Å
O ×2 at 0.6307 0.9691 0.4998; neighbours 2 Cr at 1.62–2.21 Å
O ×2 at 0.9451 0.2705 0.3111; neighbours 2 Cr at 1.62–2.18 Å
O ×2 at 0.4431 0.1893 0.2027; neighbours 2 Cr at 1.64–2.09 Å
O ×2 at 0.9491 0.2754 0.6993; neighbours 2 Cr at 1.63–2.12 Å
O ×2 at 0.4497 0.1903 0.8139; neighbours 2 Cr at 1.64–2.12 Å
Volume 44.9 Å³ per formula unit, formation energy −546 kJ/mol

### Er2PdGe6
Space group Amm2 (No. 38), 18 atoms in the conventional cell
Cell: a = 4.038 Å, b = 3.971 Å, c = 21.576 Å
Er ×2 at 0.5000 0.5000 0.7215; neighbours 10 Ge at 2.94–3.10 Å, 6 Er at 3.97–4.04 Å
Er ×2 at 0.5000 0.0000 0.8840; neighbours 10 Ge at 3.06–3.37 Å, 4 Pd at 3.09 Å, 6 Er at 3.97–4.04 Å
Ge ×2 at 0.5000 0.0000 0.5064; neighbours 2 Pd at 2.46 Å, 5 Ge at 2.46–2.83 Å, 2 Er at 3.30 Å
Ge ×2 at 0.5000 0.0000 0.6207; neighbours 5 Ge at 2.46–2.83 Å, 2 Er at 2.95 Å
Ge ×2 at 0.0000 0.5000 0.5077; neighbours 2 Pd at 2.45 Å, 5 Ge at 2.47–2.83 Å, 2 Er at 3.35 Å
Ge ×2 at 0.0000 0.5000 0.6221; neighbours 5 Ge at 2.47–2.83 Å, 2 Er at 2.94 Å
Ge ×2 at 0.0000 0.5000 0.8304; neighbours 1 Pd at 2.39 Å, 2 Ge at 2.52 Å, 6 Er at 3.06–3.10 Å
Ge ×2 at 0.0000 0.0000 0.7587; neighbours 2 Ge at 2.52 Å, 6 Er at 2.94–3.37 Å
Pd ×2 at 0.0000 0.5000 0.9411; neighbours 5 Ge at 2.39–2.46 Å, 4 Er at 3.09 Å
Volume 173.0 Å³ per formula unit, formation energy −484 kJ/mol

### Cu3HgCrSe4
Space group P-43m (No. 215), 9 atoms in the conventional cell
Cell: a = 5.786 Å
Cr ×1 at 0.0000 0.0000 0.0000; neighbours 4 Se at 2.37 Å
Cu ×3 at 0.0000 0.5000 0.0000; neighbours 4 Se at 2.46 Å
Hg ×1 at 0.5000 0.5000 0.5000; neighbours 4 Se at 2.64 Å
Se ×4 at 0.2366 0.2366 0.2366; neighbours 1 Cr at 2.37 Å, 3 Cu at 2.46 Å, 1 Hg at 2.64 Å
Volume 193.7 Å³ per formula unit, formation energy −203 kJ/mol
Same arrangement of atoms: CdCu3YSe4, MgCu3YSe4, Cu3HgVSe4, RbCu3ZrSe4

### AgZn
Space group Pm (No. 6), 18 atoms in the conventional cell
Cell: a = 7.542 Å, b = 2.825 Å, c = 13.111 Å, β = 90.26 °
Zn ×1 at 0.0029 0.0000 0.3319; neighbours 7 Ag at 2.60–2.82 Å, 4 Zn at 2.64–2.82 Å
Zn ×1 at 0.4961 0.0000 0.8309; neighbours 8 Ag at 2.62–2.83 Å, 3 Zn at 2.67–2.82 Å
Zn ×1 at 0.4985 0.5000 0.1675; neighbours 5 Ag at 2.67–2.75 Å, 6 Zn at 2.70–2.82 Å
Zn ×1 at 0.9986 0.5000 0.6667; neighbours 7 Ag at 2.68–2.82 Å, 4 Zn at 2.72–2.82 Å
Zn ×1 at 0.6511 0.0000 0.0142; neighbours 6 Zn at 2.65–2.82 Å, 6 Ag at 2.82–2.88 Å
Zn ×1 at 0.1540 0.0000 0.5136; neighbours 6 Zn at 2.64–2.82 Å, 6 Ag at 2.84–2.88 Å
Zn ×1 at 0.6534 0.0000 0.3195; neighbours 6 Zn at 2.63–2.82 Å, 6 Ag at 2.86–2.89 Å
Zn ×1 at 0.0017 0.0000 0.0011; neighbours 8 Ag at 2.62–2.84 Å, 3 Zn at 2.65–2.82 Å
Zn ×1 at 0.5050 0.0000 0.5005; neighbours 7 Ag at 2.61–2.81 Å, 4 Zn at 2.63–2.82 Å
Ag ×1 at 0.1489 0.0000 0.8192; neighbours 4 Zn at 2.62–2.69 Å, 8 Ag at 2.82–2.96 Å
Ag ×1 at 0.1945 0.0000 0.1675; neighbours 4 Zn at 2.60–2.69 Å, 8 Ag at 2.82–2.96 Å
Ag ×1 at 0.6964 0.0000 0.6669; neighbours 4 Zn at 2.61–2.68 Å, 8 Ag at 2.82–2.98 Å
Ag ×1 at 0.8255 0.5000 0.4817; neighbours 9 Zn at 2.75–2.88 Å, 4 Ag at 2.82–2.98 Å
Ag ×1 at 0.3269 0.5000 0.9862; neighbours 7 Zn at 2.70–2.85 Å, 6 Ag at 2.82–2.94 Å
Ag ×1 at 0.8528 0.5000 0.1669; neighbours 9 Zn at 2.67–2.88 Å, 4 Ag at 2.82–2.94 Å
Ag ×1 at 0.3565 0.5000 0.6619; neighbours 7 Zn at 2.70–2.84 Å, 6 Ag at 2.82–2.96 Å
Ag ×1 at 0.3246 0.5000 0.3512; neighbours 9 Zn at 2.75–2.89 Å, 4 Ag at 2.82–2.96 Å
Ag ×1 at 0.8124 0.5000 0.8528; neighbours 7 Zn at 2.79–2.82 Å, 6 Ag at 2.82–2.95 Å
Volume 31.0 Å³ per formula unit, formation energy −13 kJ/mol

### Na6Cu2C4AsO16
Space group P-1 (No. 2), 58 atoms in the conventional cell
Cell: a = 9.346 Å, b = 9.587 Å, c = 9.701 Å, α = 61.19 °, β = 63.12 °, γ = 88.66 °
Na ×2 at 0.3281 0.1652 0.7487; neighbours 6 O at 2.32–2.51 Å
Na ×2 at 0.1269 0.3897 0.2440; neighbours 8 O at 2.29–2.77 Å
Na ×2 at 0.6872 0.3899 0.6989; neighbours 6 O at 2.28–2.56 Å
Na ×2 at 0.9257 0.2552 0.1418; neighbours 6 O at 2.37–2.53 Å
Na ×2 at 0.3933 0.5980 0.6862; neighbours 7 O at 2.35–3.03 Å
Na ×2 at 0.0993 0.8984 0.1994; neighbours 6 O at 2.31–2.61 Å
Cu ×1 at 0.5000 0.0000 0.5000; neighbours 6 O at 1.97–2.04 Å
Cu ×1 at 0.5000 0.5000 0.0000; neighbours 6 O at 1.96–2.32 Å
Cu ×1 at 0.0000 0.0000 0.5000; neighbours 6 O at 1.92–2.45 Å
Cu ×1 at 0.5000 0.0000 0.0000; neighbours 6 O at 1.97–2.32 Å
As ×2 at 0.8949 0.6017 0.2705; neighbours 4 O at 1.67–1.76 Å
C ×2 at 0.3690 0.7949 0.9073; neighbours 3 O at 1.28 Å
C ×2 at 0.7188 0.1394 0.5702; neighbours 3 O at 1.26–1.31 Å
C ×2 at 0.6975 0.7558 0.9686; neighbours 3 O at 1.26–1.30 Å
C ×2 at 0.2599 0.2030 0.4556; neighbours 3 O at 1.26–1.30 Å
O ×2 at 0.3725 0.8126 0.7654; neighbours 1 C at 1.29 Å, 1 Cu at 2.04 Å, 2 Na at 2.50 Å
O ×2 at 0.9290 0.4905 0.1737; neighbours 1 As at 1.67 Å, 4 Na at 2.29–2.64 Å
O ×2 at 0.5881 0.1449 0.5522; neighbours 1 C at 1.31 Å, 1 Cu at 1.99 Å, 2 Na at 2.37–2.39 Å
O ×2 at 0.8501 0.1308 0.4521; neighbours 1 C at 1.28 Å, 1 Cu at 1.92 Å, 2 Na at 2.37–2.77 Å
O ×2 at 0.6945 0.5477 0.4278; neighbours 1 As at 1.67 Å, 4 Na at 2.28–3.03 Å
O ×2 at 0.9528 0.8026 0.1111; neighbours 1 As at 1.68 Å, 3 Na at 2.31–2.53 Å
O ×2 at 0.3627 0.6525 0.0283; neighbours 1 C at 1.28 Å, 1 Cu at 1.96 Å, 2 Na at 2.29–2.57 Å
O ×2 at 0.3621 0.9143 0.9338; neighbours 1 C at 1.28 Å, 1 Cu at 2.01 Å, 2 Na at 2.33–2.57 Å
O ×2 at 0.0327 0.5797 0.3525; neighbours 1 As at 1.76 Å, 3 Na at 2.43–2.61 Å
O ×2 at 0.1046 0.1712 0.5048; neighbours 1 C at 1.30 Å, 1 Cu at 1.96 Å, 2 Na at 2.30–2.36 Å
O ×2 at 0.6626 0.6021 0.0200; neighbours 1 C at 1.30 Å, 1 Cu at 1.96 Å, 2 Na at 2.35–2.39 Å
O ×2 at 0.7119 0.1480 0.6987; neighbours 1 C at 1.26 Å, 1 Cu at 2.32 Å, 2 Na at 2.32 Å
O ×2 at 0.8361 0.8483 0.8327; neighbours 1 C at 1.26 Å, 3 Na at 2.35–2.69 Å, 1 Cu at 2.45 Å
O ×2 at 0.3553 0.3394 0.3159; neighbours 1 C at 1.26 Å, 1 Cu at 2.32 Å, 3 Na at 2.43–2.56 Å
O ×2 at 0.6923 0.9048 0.4406; neighbours 1 C at 1.29 Å, 1 Cu at 1.97 Å, 1 Na at 2.32 Å
O ×2 at 0.4099 0.1955 0.9330; neighbours 1 C at 1.30 Å, 1 Cu at 1.97 Å, 2 Na at 2.37–2.48 Å
Volume 329.0 Å³ per formula unit, formation energy −4523 kJ/mol

### Hf2Cd
Space group I4/mmm (No. 139), 6 atoms in the conventional cell
Cell: a = 3.274 Å, c = 11.997 Å
Hf ×4 at 0.0000 0.0000 0.6663; neighbours 4 Cd at 3.06 Å, 9 Hf at 3.07–3.99 Å
Cd ×2 at 0.5000 0.5000 0.5000; neighbours 8 Hf at 3.06 Å, 4 Cd at 3.27 Å
Volume 64.3 Å³ per formula unit, formation energy −32 kJ/mol
Same arrangement of atoms: Zr2Ag, Mn2Au, Ti2Zn

Crystal structures (±0.05 eV/atom)

Er4Fe3Ge4
Space group Cmmm (No. 65), 22 atoms in the conventional cell
Cell: a = 8.216 Å, b = 15.106 Å, c = 3.193 Å
Er ×8 at 0.6869 0.6456 0.0000; neighbours 3 Fe at 2.74–3.12 Å, 6 Ge at 2.91–3.19 Å, 9 Er at 3.07–4.61 Å
Fe ×4 at 0.0000 0.5826 0.0000; neighbours 3 Fe at 2.50–3.19 Å, 6 Ge at 2.52–2.54 Å, 2 Er at 2.74 Å
Fe ×2 at 0.0000 0.0000 0.5000; neighbours 2 Ge at 2.57 Å, 8 Er at 3.12 Å, 2 Fe at 3.19 Å
Ge ×4 at 0.0000 0.7114 0.5000; neighbours 2 Fe at 2.52 Å, 8 Er at 3.09–3.19 Å
Ge ×4 at 0.8133 0.5000 0.5000; neighbours 5 Fe at 2.54–2.57 Å, 4 Er at 2.91 Å
Volume 198.1 Å³ per formula unit, formation energy -0.328 eV/atom

---

Na5Y3TiP6O24
Space group P1 (No. 1), 117 atoms in the conventional cell
Cell: a = 8.966 Å, b = 8.989 Å, c = 21.981 Å, α = 89.88 °, β = 89.76 °, γ = 60.10 °
Na: neighbours 5 to 9 O at 2.24–3.04 Å
Y: neighbours 6 to 8 O at 2.13–2.82 Å
Ti: neighbours 6 O at 1.89–2.14 Å
P: neighbours 4 O at 1.51–1.58 Å
O: neighbours 1 P at 1.51–1.58 Å, 0 to 2 Y at 2.13–2.82 Å, 0 to 3 Na at 2.24–3.04 Å, 0 to 1 Ti at 1.89–2.14 Å
Volume 511.9 Å³ per formula unit, formation energy -2.973 eV/atom

---

Ho2WO6
Space group P2_12_12_1 (No. 19), 72 atoms in the conventional cell
Cell: a = 5.206 Å, b = 8.511 Å, c = 20.695 Å
Ho ×4 at 0.9566 0.0831 0.4354; neighbours 8 O at 2.23–2.68 Å
Ho ×4 at 0.9100 0.1033 0.6655; neighbours 7 O at 2.21–2.36 Å
Ho ×4 at 0.0440 0.2449 0.9325; neighbours 8 O at 2.20–2.69 Å
Ho ×4 at 0.9928 0.2491 0.1993; neighbours 8 O at 2.21–2.89 Å
W ×4 at 0.4300 0.0206 0.5571; neighbours 6 O at 1.83–2.14 Å
W ×4 at 0.4873 0.0230 0.3113; neighbours 6 O at 1.87–2.00 Å
O ×4 at 0.7595 0.0269 0.2503; neighbours 1 W at 1.90 Å, 3 Ho at 2.26–2.89 Å
O ×4 at 0.2946 0.0499 0.1213; neighbours 1 W at 1.87 Å, 3 Ho at 2.21–2.82 Å
O ×4 at 0.2732 0.0562 0.8709; neighbours 1 W at 1.95 Å, 3 Ho at 2.27–2.48 Å
O ×4 at 0.8196 0.0484 0.9982; neighbours 1 W at 1.88 Å, 3 Ho at 2.24–2.69 Å
O ×4 at 0.8218 0.1080 0.1202; neighbours 1 W at 2.14 Å, 3 Ho at 2.20–2.36 Å
O ×4 at 0.2950 0.1175 0.0015; neighbours 1 W at 2.02 Å, 3 Ho at 2.22–2.54 Å
O ×4 at 0.7895 0.1255 0.8610; neighbours 1 W at 2.00 Å, 3 Ho at 2.23–2.68 Å
O ×4 at 0.1767 0.1229 0.7529; neighbours 1 W at 1.93 Å, 2 Ho at 2.21–2.29 Å
O ×4 at 0.6216 0.1749 0.3675; neighbours 1 W at 1.87 Å, 2 Ho at 2.29–2.37 Å
O ×4 at 0.6016 0.1848 0.5990; neighbours 1 W at 1.87 Å, 2 Ho at 2.23 Å
O ×4 at 0.2583 0.1784 0.5159; neighbours 1 W at 1.83 Å, 2 Ho at 2.43–2.49 Å
O ×4 at 0.2738 0.1821 0.2781; neighbours 1 W at 1.88 Å, 2 Ho at 2.26 Å
Volume 114.6 Å³ per formula unit, formation energy -3.280 eV/atom